Relaxed crystal structures (computed, ±0.03 eV per atom)

### Rb2KAlF6
Space group Fm-3m (No. 225), 40 atoms in the conventional cell
Cell: a = 8.600 Å
K ×4 at 0.0000 0.0000 0.5000; neighbours 6 F at 2.49 Å
Rb ×8 at 0.7500 0.2500 0.2500; neighbours 12 F at 3.06 Å
Al ×4 at 0.5000 0.0000 0.5000; neighbours 6 F at 1.81 Å
F ×24 at 0.7100 0.0000 0.5000; neighbours 1 Al at 1.81 Å, 1 K at 2.49 Å, 4 Rb at 3.06 Å
Volume 159.0 Å³ per formula unit, formation energy -34.78 eV per formula unit

### K2TlAlF6
Space group Fm-3m (No. 225), 40 atoms in the conventional cell
Cell: a = 8.753 Å
K ×8 at 0.2500 0.2500 0.2500; neighbours 12 F at 3.12 Å
Al ×4 at 0.5000 0.0000 0.0000; neighbours 6 F at 1.80 Å
Tl ×4 at 0.5000 0.0000 0.5000; neighbours 6 F at 2.58 Å
F ×24 at 0.2057 0.0000 0.5000; neighbours 1 Al at 1.80 Å, 1 Tl at 2.58 Å, 4 K at 3.12 Å
Volume 167.7 Å³ per formula unit, formation energy -31.25 eV per formula unit

### Li3AlF6
Space group Fm-3m (No. 225), 40 atoms in the conventional cell
Cell: a = 7.359 Å
Li ×8 at 0.2500 0.2500 0.2500
Li ×4 at 0.0000 0.5000 0.0000; neighbours 6 F at 1.90 Å
Al ×4 at 0.5000 0.5000 0.0000; neighbours 6 F at 1.78 Å
F ×24 at 0.5000 0.0000 0.7412; neighbours 1 Al at 1.78 Å, 1 Li at 1.90 Å
Volume 99.6 Å³ per formula unit, formation energy -33.40 eV per formula unit

### Li3AlF6
Space group Pna2_1 (No. 33), 40 atoms in the conventional cell
Cell: a = 9.398 Å, b = 8.154 Å, c = 4.830 Å
Li ×4 at 0.3746 0.1473 0.9923; neighbours 6 F at 1.86–2.37 Å
Li ×4 at 0.6041 0.4537 0.0046; neighbours 5 F at 1.85–2.13 Å
Li ×4 at 0.6464 0.0470 0.9977; neighbours 6 F at 1.88–2.18 Å
Al ×4 at 0.3717 0.7602 0.0001; neighbours 6 F at 1.78–1.83 Å
F ×4 at 0.7630 0.7328 0.3045; neighbours 1 Al at 1.79 Å, 2 Li at 1.86–1.97 Å
F ×4 at 0.7246 0.0658 0.3603; neighbours 1 Al at 1.81 Å, 3 Li at 1.91–2.07 Å
F ×4 at 0.9760 0.7430 0.6893; neighbours 1 Al at 1.79 Å, 3 Li at 1.87–2.18 Å
F ×4 at 0.5288 0.4031 0.6490; neighbours 1 Al at 1.78 Å, 2 Li at 1.85–1.90 Å
F ×4 at 0.2541 0.6184 0.8260; neighbours 1 Al at 1.81 Å, 3 Li at 1.88–2.13 Å
F ×4 at 0.4878 0.9093 0.1691; neighbours 1 Al at 1.83 Å, 4 Li at 2.04–2.37 Å
Volume 92.5 Å³ per formula unit, formation energy -35.22 eV per formula unit

### NaLi2AlF6
Space group Fm-3m (No. 225), 40 atoms in the conventional cell
Cell: a = 7.772 Å
Na ×4 at 0.5000 0.0000 0.5000; neighbours 6 F at 2.11 Å
Li ×8 at 0.2500 0.7500 0.7500
Al ×4 at 0.5000 0.5000 0.5000; neighbours 6 F at 1.78 Å
F ×24 at 0.2290 0.0000 0.5000; neighbours 1 Al at 1.78 Å, 1 Na at 2.11 Å
Volume 117.4 Å³ per formula unit, formation energy -32.42 eV per formula unit

### LiPdAlF6
Space group P-31c (No. 163), 18 atoms in the conventional cell
Cell: a = 4.939 Å, c = 9.111 Å
Li ×2 at 0.3333 0.6667 0.2500; neighbours 6 F at 1.97 Å
Al ×2 at 0.6667 0.3333 0.2500; neighbours 6 F at 1.80 Å
Pd ×2 at 0.0000 0.0000 0.0000; neighbours 6 F at 2.18 Å
F ×12 at 0.3707 0.3439 0.1390; neighbours 1 Al at 1.80 Å, 1 Li at 1.97 Å, 1 Pd at 2.18 Å
Volume 96.2 Å³ per formula unit, formation energy -26.05 eV per formula unit

### Rb2LiAlF6
Space group Fm-3m (No. 225), 40 atoms in the conventional cell
Cell: a = 8.021 Å
Rb ×8 at 0.7500 0.7500 0.2500; neighbours 12 F at 2.84 Å
Li ×4 at 0.0000 0.5000 0.5000; neighbours 6 F at 2.19 Å
Al ×4 at 0.0000 0.0000 0.5000; neighbours 6 F at 1.82 Å
F ×24 at 0.7273 0.5000 0.5000; neighbours 1 Al at 1.82 Å, 1 Li at 2.19 Å, 4 Rb at 2.84 Å
Volume 129.0 Å³ per formula unit, formation energy -34.87 eV per formula unit

### LiSmAlF6
Space group P6_322 (No. 182), 18 atoms in the conventional cell
Cell: a = 5.033 Å, c = 10.438 Å
Li ×2 at 0.3333 0.6667 0.2500; neighbours 6 F at 2.00 Å
Sm ×2 at 0.0000 0.0000 0.0000; neighbours 6 F at 2.45 Å
Al ×2 at 0.6667 0.3333 0.2500; neighbours 6 F at 1.80 Å
F ×12 at 0.3573 0.9711 0.8491; neighbours 1 Al at 1.80 Å, 1 Li at 2.00 Å, 1 Sm at 2.45 Å
Volume 114.5 Å³ per formula unit, formation energy -34.57 eV per formula unit